# K2NaJF6 (Fm-3m), J = Sc, V, Cr, Fe and Co (computed, ±0.03 eV per atom)

compound,a (Å),volume per formula unit (Å³),J–F distance (Å),formation energy from the elements (eV per formula unit)
K2NaScF6,8.408,148.6,2.00,-35.92
K2NaVF6,8.254,140.6,1.93,-31.88
K2NaCrF6,8.201,137.9,1.90,-31.30
K2NaFeF6,8.246,140.2,1.92,-29.55
K2NaCoF6,8.070,131.4,1.83,-27.55

* * *

# Solid-state reactions, energies at 0 K

KF + 3 YbF3 → KYb3F10   −65 ± 10 kJ/mol
KF + 3 ErF3 → KEr3F10   −56 ± 10 kJ/mol
CsF + WF6 → CsWF7   −118 ± 6 kJ/mol
ZrF4 + DyF3 → DyZrF7   11 ± 6 kJ/mol
Fe2O3 + 3 Li2O → 2 Li3FeO3   −50 ± 20 kJ/mol
Na2Se + Cs2Se → 2 CsNaSe   −30 ± 17 kJ/mol

* * *

# Lowest-energy products of mixtures of solids, 0 K

3 KF + 3 HoF3 = K2HoF5 + KHo2F7   -24 ± 3 kcal/mol
PtS2 + BeS: no products of lower energy found
RhF3 + MgF2: no products of lower energy found
2 Np2O5 + Re = 4 NpO2 + ReO2   -85 ± 7 kcal/mol
Y2O3 + Cr2O3 = 2 YCrO3   -16 ± 4 kcal/mol
BCl3 + 3 Rb = B + 3 RbCl   -206 ± 3 kcal/mol
EuBr2 + 2 Na = Eu + 2 NaBr   -3 ± 2 kcal/mol
SnSe + 2 PuSe2 = Pu2Se3 + SnSe2   -1 ± 6 kcal/mol

* * *

# Solid-state reactions, energies at 0 K

2 KF + MgS -> K2S + MgF2   −17 ± 13 kJ/mol
3 Cs2O + La2Se3 -> 3 Cs2Se + La2O3   −785 ± 40 kJ/mol
3 NaF + ScBr3 -> 3 NaBr + ScF3   −278 ± 7 kJ/mol

* * *

# KM2F9 (Pnma), M = Th, U, Np and Pu (±0.9 kcal/mol per atom)

KTh2F9: a 8.808 Å; b 11.583 Å; c 7.122 Å; volume per formula unit 181.7 Å³; M–F distance 2.32 Å; formation energy from the elements -1171 kcal/mol. KU2F9: a 8.673 Å; b 11.423 Å; c 6.993 Å; volume per formula unit 173.2 Å³; M–F distance 2.28 Å; formation energy from the elements -1077 kcal/mol. KNp2F9: a 8.627 Å; b 11.364 Å; c 6.932 Å; volume per formula unit 169.9 Å³; M–F distance 2.27 Å; formation energy from the elements -1056 kcal/mol. KPu2F9: a 8.579 Å; b 11.305 Å; c 6.879 Å; volume per formula unit 166.8 Å³; M–F distance 2.26 Å; formation energy from the elements -1037 kcal/mol.

* * *

# Bond lengths by coordination number

K–F: neighbours 4; average length, median 2.66 Å; average length, middle 80% 2.62–2.79 Å; crystals 6; example K3UF6. K–F: neighbours 6; average length, median 2.52 Å; average length, middle 80% 2.43–2.67 Å; crystals 153; example Cs2KBiF6. K–F: neighbours 7; average length, median 2.71 Å; average length, middle 80% 2.65–2.78 Å; crystals 23; example RbK2MnF6. K–F: neighbours 8; average length, median 2.73 Å; average length, middle 80% 2.67–2.86 Å; crystals 53; example RbK2PdF5. K–F: neighbours 9; average length, median 2.76 Å; average length, middle 80% 2.70–2.88 Å; crystals 47; example K2CuF4. K–F: neighbours 10; average length, median 2.80 Å; average length, middle 80% 2.73–2.95 Å; crystals 35; example KPdHfF7. K–F: neighbours 12; average length, median 3.04 Å; average length, middle 80% 2.83–3.28 Å; crystals 280; example K2NiF6.

* * *

# Lowest-energy products of mixtures of solids, 0 K

5 KF + 10 BiF3 ⟶ K2BiF5 + 3 KBi3F10   -1.76 ± 0.3 eV
RbI + Mn: no products of lower energy found

* * *

# Solid-state reactions, energies at 0 K

2 KF + BaI2 = 2 KI + BaF2   -125 ± 5 kJ/mol
3 BeCl2 + Y2O3 = 3 BeO + 2 YCl3   -442 ± 20 kJ/mol
Cs2S + SrTe = Cs2Te + SrS   -83 ± 14 kJ/mol
3 CdTe + Al2Se3 = 3 CdSe + Al2Te3   107 ± 30 kJ/mol
3 BeI2 + 2 LuBr3 = 3 BeBr2 + 2 LuI3   -12 ± 12 kJ/mol
2 SrCl2 + ZrF4 = 2 SrF2 + ZrCl4   142 ± 8 kJ/mol
3 SrBr2 + 2 LuCl3 = 3 SrCl2 + 2 LuBr3   -12 ± 12 kJ/mol
Ag2Se + CdTe = Ag2Te + CdSe   -34 ± 14 kJ/mol
3 LiF + LuCl3 = 3 LiCl + LuF3   -101 ± 7 kJ/mol
SrBr2 + BaSe = SrSe + BaBr2   -35 ± 14 kJ/mol

* * *

# K2LiS2O4F2 polymorphs (±1.7 kcal/mol)

a) P1, 203.9 Å³ per formula unit, relative energy 2.1 kcal/mol; a = 4.543 Å, b = 6.575 Å, c = 7.264 Å, α = 96.7 °, β = 94.1 °, γ = 107.7 °
   K: 2 to 3 F at 2.59–2.89 Å, 4 to 6 O at 2.71–3.43 Å
   Li: 1 F at 1.73 Å, 2 O at 1.90–1.93 Å
   S: 2 O at 1.46–1.52 Å, 0 to 1 F at 1.68 Å
   O: 1 S at 1.46–1.52 Å, 1 to 4 K at 2.71–3.43 Å, 0 to 1 Li at 1.90–1.93 Å
   F: 0 to 1 Li at 1.73 Å, 2 to 3 K at 2.59–2.89 Å, 0 to 1 S at 1.68 Å
b) P1, 180.8 Å³ per formula unit, relative energy 0.0 kcal/mol; a = 3.746 Å, b = 6.134 Å, c = 8.387 Å, α = 107.1 °, β = 100.4 °, γ = 90.3 °
   K: 2 to 3 F at 2.62–2.76 Å, 5 O at 2.66–3.43 Å
   Li: 2 F at 1.95 Å, 2 O at 2.00 Å
   S: 2 O at 1.46–1.52 Å, 0 to 1 F at 1.74 Å
   O: 1 S at 1.46–1.52 Å, 2 to 3 K at 2.66–3.43 Å, 0 to 1 Li at 2.00 Å
   F: 0 to 1 S at 1.74 Å, 2 to 3 K at 2.62–2.76 Å, 0 to 2 Li at 1.95 Å
c) P1, 203.3 Å³ per formula unit, relative energy 9.4 kcal/mol; a = 4.404 Å, b = 5.690 Å, c = 8.268 Å, α = 99.5 °, β = 93.1 °, γ = 94.1 °
   K: 3 F at 2.58–2.79 Å, 3 to 4 O at 2.69–2.99 Å
   Li: 1 F at 1.76 Å, 2 O at 1.89–1.93 Å
   S: 2 O at 1.45–1.51 Å, 0 to 1 F at 1.81 Å
   O: 1 S at 1.45–1.51 Å, 1 to 3 K at 2.69–2.99 Å, 0 to 1 Li at 1.89–1.93 Å
   F: 0 to 1 Li at 1.76 Å, 3 K at 2.58–2.79 Å, 0 to 1 S at 1.81 Å
d) P1, 204.2 Å³ per formula unit, relative energy 3.8 kcal/mol; a = 4.607 Å, b = 5.690 Å, c = 8.305 Å, α = 75.5 °, β = 75.8 °, γ = 88.5 °
   K: 1 to 3 F at 2.48–3.23 Å, 5 to 6 O at 2.77–3.48 Å
   Li: 2 F at 1.71–1.90 Å, 1 O at 1.90 Å
   S: 2 O at 1.46–1.51 Å, 0 to 1 F at 1.82 Å
   O: 1 S at 1.46–1.51 Å, 0 to 1 Li at 1.90 Å, 2 to 3 K at 2.77–3.48 Å
   F: 0 to 1 S at 1.82 Å, 1 Li at 1.71–1.90 Å, 2 K at 2.48–3.23 Å
e) P1, 179.2 Å³ per formula unit, relative energy 7.4 kcal/mol; a = 4.674 Å, b = 4.956 Å, c = 7.788 Å, α = 96.0 °, β = 92.7 °, γ = 90.4 °
   K: 3 to 4 F at 2.57–2.89 Å, 3 to 4 O at 2.82–3.40 Å
   Li: 4 O at 1.92–2.00 Å
   S: 2 O at 1.47–1.52 Å, 0 to 1 F at 1.71 Å
   O: 1 S at 1.47–1.52 Å, 1 Li at 1.92–2.00 Å, 1 to 3 K at 2.82–3.40 Å
   F: 0 to 1 S at 1.71 Å, 3 to 4 K at 2.57–2.89 Å
f) P1, 195.4 Å³ per formula unit, relative energy 2.1 kcal/mol; a = 5.254 Å, b = 5.815 Å, c = 6.983 Å, α = 81.7 °, β = 82.0 °, γ = 68.4 °
   K: 2 to 3 F at 2.59–2.81 Å, 4 to 5 O at 2.72–3.26 Å
   Li: 1 F at 1.78 Å, 3 O at 1.94–2.05 Å
   S: 2 O at 1.46–1.52 Å, 0 to 1 F at 1.70 Å
   O: 1 S at 1.46–1.52 Å, 0 to 1 Li at 1.94–2.05 Å, 1 to 3 K at 2.72–3.26 Å
   F: 0 to 1 S at 1.70 Å, 2 to 3 K at 2.59–2.81 Å, 0 to 1 Li at 1.78 Å
g) P1, 180.0 Å³ per formula unit, relative energy 0.7 kcal/mol; a = 4.456 Å, b = 6.008 Å, c = 7.293 Å, α = 106.5 °, β = 104.5 °, γ = 92.3 °
   K: 2 to 3 F at 2.48–3.04 Å, 5 to 6 O at 2.74–3.35 Å
   Li: 2 F at 1.77–1.92 Å, 2 O at 1.96–1.99 Å
   S: 2 O at 1.46–1.51 Å, 0 to 1 F at 1.83 Å
   O: 1 S at 1.46–1.51 Å, 2 to 3 K at 2.74–3.35 Å, 0 to 1 Li at 1.96–1.99 Å
   F: 1 Li at 1.77–1.92 Å, 2 to 3 K at 2.48–3.04 Å, 0 to 1 S at 1.83 Å
h) P1, 206.2 Å³ per formula unit, relative energy 5.6 kcal/mol; a = 5.148 Å, b = 6.716 Å, c = 6.728 Å, α = 62.5 °, β = 89.8 °, γ = 88.4 °
   K: 3 to 4 O at 2.63–3.22 Å, 3 F at 2.49–3.21 Å
   Li: 1 F at 1.77 Å, 3 O at 1.92–1.98 Å
   S: 2 O at 1.46–1.52 Å, 0 to 1 F at 1.71 Å
   O: 1 S at 1.46–1.52 Å, 0 to 1 Li at 1.92–1.98 Å, 1 to 2 K at 2.63–3.22 Å
   F: 0 to 1 Li at 1.77 Å, 3 K at 2.49–3.21 Å, 0 to 1 S at 1.71 Å

* * *

# Lowest-energy products of mixtures of solids, 0 K

KF + Na -> K + NaF   -0.09 ± 0.06 eV
AgBr + HgBr2: no products of lower energy found
EuN + Mn3N2: no products of lower energy found
MnBr2 + IrBr3: no products of lower energy found